# Lowest-energy products of mixtures of solids, 0 K (computed)

NaBr + Cr: no products of lower energy found
TiS2 + PdS: no products of lower energy found
P2O5 + 3 HgO ⟶ Hg3P2O8   −2.76 ± 0.2 eV
WS2 + Sn: no products of lower energy found
Al2Se3 + SrSe ⟶ SrAl2Se4   −0.56 ± 0.2 eV
MoCl6 + 2 Lu ⟶ Mo + 2 LuCl3   −14.34 ± 0.18 eV
BaCl2 + VCl5: no products of lower energy found
EuBr2 + Be: no products of lower energy found


# Na3RBr6, R = Ga, In and Tl, space group Fm-3m (No. 225) (±0.03 eV per atom)

compound: Na3GaBr6, Na3InBr6, Na3TlBr6
a (Å): 10.565, 10.822, 10.939
energy of formation (eV per formula unit): −12.96, −13.25, −11.26